## Crystal structures of RhSi (calculated, ±0.3 kcal/mol)

1) Pnma, 27.0 Å³ per formula unit, relative energy 0.0 kcal/mol
   Si: 6 Rh at 2.40–2.49 Å, 2 Si at 2.66 Å
   Rh: 6 Si at 2.40–2.49 Å, 6 Rh at 2.83–3.08 Å

2) P2_13, 25.4 Å³ per formula unit, relative energy 0.9 kcal/mol
   Si: 7 Rh at 2.47–2.52 Å
   Rh: 7 Si at 2.47–2.52 Å, 6 Rh at 2.88 Å

3) P2_1/c, 25.9 Å³ per formula unit, relative energy 0.3 kcal/mol
   Si: 7 Rh at 2.39–2.94 Å, 1 Si at 2.66 Å
   Rh: 7 Si at 2.39–2.94 Å, 6 Rh at 2.80–2.95 Å


## Relaxed crystal structure (±0.05 eV per atom)

Rh3Si4
Space group Pnma (No. 62), 28 atoms in the conventional cell
Cell: a = 18.754 Å, b = 3.606 Å, c = 5.784 Å
Si ×4 at 0.6434 0.7500 0.3879; neighbours 4 Rh at 2.31–2.39 Å, 4 Si at 2.58–2.64 Å
Si ×4 at 0.7319 0.2500 0.2197; neighbours 6 Rh at 2.38–2.58 Å, 2 Si at 2.64 Å
Si ×4 at 0.9097 0.7500 0.4301; neighbours 6 Rh at 2.39–2.58 Å
Si ×4 at 0.5494 0.2500 0.4785; neighbours 4 Rh at 2.47–2.49 Å, 4 Si at 2.58–2.60 Å
Rh ×4 at 0.5321 0.7500 0.1870; neighbours 7 Si at 2.39–2.58 Å, 3 Rh at 2.90–3.06 Å
Rh ×4 at 0.6761 0.7500 0.0030; neighbours 6 Si at 2.31–2.45 Å, 4 Rh at 2.87–2.90 Å
Rh ×4 at 0.8251 0.7500 0.1146; neighbours 7 Si at 2.31–2.58 Å, 3 Rh at 2.87 Å
Volume 97.8 Å³ per formula unit, formation energy -4.85 eV per formula unit


## GRh5Si3 in P6_3/m (No. 176): G = Sm, Tb, Dy, Ho, Er and Tm (±1.2 kcal/mol per atom)

compound: SmRh5Si3, TbRh5Si3, DyRh5Si3, HoRh5Si3, ErRh5Si3, TmRh5Si3
a (Å): 15.470, 15.437, 15.425, 15.417, 15.410, 15.408
c (Å): 3.859, 3.842, 3.838, 3.833, 3.827, 3.822
G–Si distance (Å): 3.05, 3.03, 3.02, 3.02, 3.01, 3.01
formation energy from the elements (kcal/mol): -199, -200, -201, -200, -200, -199


## Relaxed crystal structure (±5 kJ/mol per atom)

### Rh2Si
Space group Pnma (No. 62), 12 atoms in the conventional cell
Cell: a = 5.387 Å, b = 3.917 Å, c = 7.362 Å
Si ×4 at 0.7805 0.2500 0.3949; neighbours 10 Rh at 2.39–3.02 Å
Rh ×4 at 0.0262 0.7500 0.3013; neighbours 5 Si at 2.46–2.79 Å, 10 Rh at 2.75–3.53 Å
Rh ×4 at 0.3394 0.2500 0.4299; neighbours 5 Si at 2.39–3.02 Å, 8 Rh at 2.75–2.83 Å
Volume 38.8 Å³ per formula unit, formation energy -207 kJ/mol